Mixtures of solids and their lowest-energy products at 0 K (calculated)

UTe3 + As2Te3: no products of lower energy found
Li2O + BaO: no products of lower energy found
GdCl3 + TlCl: no products of lower energy found
3 ThS2 + 4 Pr ⟶ Th + 4 PrS + 2 ThS   -607 ± 110 kJ/mol
YN + PmN: no products of lower energy found
2 MoCl4 + 2 Ti ⟶ Mo + MoCl2 + 2 TiCl3   -829 ± 20 kJ/mol

* * *

PdS + Ir2S3: no products of lower energy found

TmCl3 + SbCl5: no products of lower energy found

Tm2Te3 + Cr2Te3: no products of lower energy found

FeCl2 + ThCl4: no products of lower energy found

* * *

Lu2O3 + Ti: no products of lower energy found

NaCl + Hg2Cl2: no products of lower energy found

PrI3 + AcI3: no products of lower energy found

ZnCl2 + NbCl5: no products of lower energy found